# Crystal structures (computed, from a machine-learned potential, ±0.05 eV/atom)

### CaCuH2SiO5
Space group P2_1/c (No. 14), 40 atoms in the conventional cell
Cell: a = 5.008 Å, b = 16.027 Å, c = 5.324 Å, β = 102.81 °
Ca ×4 at 0.6492 0.1768 0.3457; neighbours 7 O at 2.32–2.47 Å
Cu ×2 at 0.0000 0.0000 0.5000; neighbours 4 O at 1.92–1.96 Å
Cu ×2 at 0.5000 0.5000 0.5000; neighbours 4 O at 1.93–1.95 Å
Si ×4 at 0.9788 0.3883 0.4706; neighbours 4 O at 1.62–1.66 Å
H ×4 at 0.8266 0.7617 0.4074; neighbours 1 O at 1.00 Å
H ×4 at 0.6496 0.8320 0.2324; neighbours 1 O at 0.98 Å
O ×4 at 0.8971 0.2061 0.0284; neighbours 1 Si at 1.62 Å, 2 Ca at 2.34–2.35 Å
O ×4 at 0.8446 0.4143 0.1739; neighbours 1 Si at 1.63 Å, 1 Cu at 1.92 Å, 1 Ca at 2.32 Å
O ×4 at 0.8426 0.0540 0.1695; neighbours 1 Si at 1.66 Å, 2 Cu at 1.95 Å, 1 Ca at 2.47 Å
O ×4 at 0.6876 0.6033 0.4648; neighbours 1 Si at 1.63 Å, 1 Cu at 1.93 Å, 1 Ca at 2.39 Å
O ×4 at 0.6457 0.7915 0.3696; neighbours 2 H at 0.98–1.00 Å, 2 Ca at 2.39–2.47 Å
Volume 104.2 Å³ per formula unit, formation energy -2.214 eV/atom

---

### CaCuVHO5
Space group P2_12_12_1 (No. 19), 36 atoms in the conventional cell
Cell: a = 5.769 Å, b = 7.394 Å, c = 9.347 Å
Ca ×4 at 0.9757 0.6291 0.8227; neighbours 8 O at 2.36–2.62 Å
V ×4 at 0.5149 0.8833 0.8360; neighbours 4 O at 1.69–1.77 Å
Cu ×4 at 0.7490 0.7545 0.4996; neighbours 6 O at 1.90–2.44 Å
H ×4 at 0.4821 0.0089 0.4756; neighbours 1 O at 0.98 Å
O ×4 at 0.5778 0.7058 0.9437; neighbours 1 V at 1.69 Å, 2 Ca at 2.57–2.62 Å
O ×4 at 0.7459 0.8963 0.7238; neighbours 1 V at 1.70 Å, 1 Cu at 2.34 Å, 2 Ca at 2.39–2.55 Å
O ×4 at 0.5048 0.5668 0.5426; neighbours 1 V at 1.77 Å, 2 Cu at 2.02 Å, 1 Ca at 2.52 Å
O ×4 at 0.9948 0.6094 0.5710; neighbours 1 H at 0.98 Å, 2 Cu at 1.90 Å, 1 Ca at 2.36 Å
O ×4 at 0.7605 0.6429 0.2543; neighbours 1 V at 1.70 Å, 1 Cu at 2.44 Å, 2 Ca at 2.46–2.51 Å
Volume 99.7 Å³ per formula unit, formation energy -2.190 eV/atom

---

### CaCu4In
Space group F-43m (No. 216), 24 atoms in the conventional cell
Cell: a = 7.212 Å
Ca ×4 at 0.7500 0.2500 0.7500; neighbours 12 Cu at 2.99 Å, 4 In at 3.12 Å
In ×4 at 0.5000 0.5000 0.5000; neighbours 12 Cu at 2.99 Å, 4 Ca at 3.12 Å
Cu ×16 at 0.6257 0.1257 0.3743; neighbours 6 Cu at 2.54–2.56 Å, 3 In at 2.99 Å, 3 Ca at 2.99 Å
Volume 93.8 Å³ per formula unit, formation energy -0.187 eV/atom
Same arrangement of atoms: MgCu4Sn, TmCu4Ag, MnCu4Sn, ErPt4In

---

### Ca2CuIn3
Space group Cm (No. 8), 12 atoms in the conventional cell
Cell: a = 11.030 Å, b = 4.700 Å, c = 7.487 Å, β = 131.50 °
Ca ×2 at 0.4561 0.0000 0.7093; neighbours 9 In at 3.23–3.46 Å, 3 Cu at 3.45 Å, 4 Ca at 3.81–4.09 Å
Ca ×2 at 0.5506 0.0000 0.2994; neighbours 3 Cu at 3.21–3.30 Å, 9 In at 3.24–3.77 Å, 4 Ca at 3.81–4.09 Å
In ×2 at 0.6413 0.5000 0.6773; neighbours 1 Cu at 2.66 Å, 3 In at 2.87–3.09 Å, 6 Ca at 3.23–3.77 Å
In ×2 at 0.1816 0.0000 0.1276; neighbours 2 Cu at 2.66 Å, 2 In at 2.96–3.09 Å, 6 Ca at 3.27–3.42 Å
In ×2 at 0.8386 0.0000 0.9086; neighbours 1 Cu at 2.82 Å, 3 In at 2.87–2.96 Å, 6 Ca at 3.24–3.46 Å
Cu ×2 at 0.3317 0.5000 0.2779; neighbours 4 In at 2.66–2.82 Å, 6 Ca at 3.21–3.46 Å
Volume 145.4 Å³ per formula unit, formation energy -0.412 eV/atom

---

### CaCu6In6
Space group Immm (No. 71), 26 atoms in the conventional cell
Cell: a = 5.370 Å, b = 9.096 Å, c = 9.199 Å
Ca ×2 at 0.0000 0.5000 0.0000; neighbours 8 In at 3.08–3.17 Å, 12 Cu at 3.44–3.50 Å
In ×4 at 0.0000 0.1614 0.0000; neighbours 6 Cu at 2.78–2.84 Å, 7 In at 2.94–3.38 Å, 1 Ca at 3.08 Å
In ×4 at 0.5000 0.0000 0.1573; neighbours 6 Cu at 2.78–2.79 Å, 7 In at 2.89–3.38 Å, 1 Ca at 3.15 Å
In ×4 at 0.0000 0.0000 0.6837; neighbours 6 Cu at 2.71–2.74 Å, 5 In at 3.06–3.38 Å, 2 Ca at 3.17 Å
Cu ×8 at 0.2500 0.7500 0.7500; neighbours 4 Cu at 2.67–2.68 Å, 6 In at 2.71–2.78 Å, 2 Ca at 3.50 Å
Cu ×4 at 0.5000 0.7372 0.0000; neighbours 4 Cu at 2.67 Å, 6 In at 2.74–2.84 Å, 2 Ca at 3.44 Å
Volume 224.7 Å³ per formula unit, formation energy -0.205 eV/atom

---

### Ca3CuIrO6
Space group C2/c (No. 15), 44 atoms in the conventional cell
Cell: a = 8.953 Å, b = 9.283 Å, c = 6.448 Å, β = 90.57 °
Ca ×4 at 0.0000 0.6002 0.2500; neighbours 8 O at 2.33–2.71 Å
Ca ×8 at 0.6886 0.4234 0.3780; neighbours 8 O at 2.34–2.67 Å
Cu ×4 at 0.0000 0.8115 0.7500; neighbours 4 O at 1.96–1.98 Å
Ir ×4 at 0.2500 0.7500 0.0000; neighbours 6 O at 1.99–2.02 Å
O ×8 at 0.9456 0.8490 0.4562; neighbours 1 Cu at 1.98 Å, 1 Ir at 2.00 Å, 4 Ca at 2.34–2.71 Å
O ×8 at 0.2844 0.3164 0.7955; neighbours 1 Cu at 1.96 Å, 1 Ir at 2.02 Å, 4 Ca at 2.34–2.67 Å
O ×8 at 0.8584 0.5687 0.5660; neighbours 1 Ir at 1.99 Å, 4 Ca at 2.33–2.53 Å
Volume 134.0 Å³ per formula unit, formation energy -2.178 eV/atom

---

# Crystal structure (±3 kJ/mol per atom)

### Ca2CuIrO6
Space group C2 (No. 5), 40 atoms in the conventional cell
Cell: a = 8.800 Å, b = 9.191 Å, c = 6.422 Å, β = 93.12 °
Ca ×2; neighbours 8 O at 2.35–2.65 Å
Ca ×2; neighbours 8 O at 2.32–2.69 Å
Ca ×4; neighbours 8 O at 2.31–2.70 Å
Cu ×2; neighbours 4 O at 1.96 Å
Cu ×2; neighbours 4 O at 1.86 Å
Ir ×4; neighbours 6 O at 1.90–2.00 Å
O ×4; neighbours 1 Cu at 1.97 Å, 1 Ir at 2.00 Å, 3 Ca at 2.31–2.57 Å
O ×4; neighbours 1 Cu at 1.87 Å, 1 Ir at 1.95 Å, 2 Ca at 2.69 Å
O ×4; neighbours 1 Ir at 1.91 Å, 1 Cu at 1.96 Å, 2 Ca at 2.33–2.60 Å
O ×4; neighbours 1 Cu at 1.86 Å, 1 Ir at 2.00 Å, 3 Ca at 2.49–2.65 Å
O ×4; neighbours 1 Ir at 1.91 Å, 3 Ca at 2.31–2.37 Å
O ×4; neighbours 1 Ir at 1.90 Å, 3 Ca at 2.35–2.52 Å
Volume 129.7 Å³ per formula unit, formation energy -1590 kJ/mol